## Cs3LCl6 in Fm-3m (No. 225): L = Pr, Eu, Dy, Ho, Er and Tm (computed, ±0.03 eV per atom)

compound  a (Å)   volume per formula unit (Å³)  L–Cl distance (Å)  formation energy from the elements (eV per formula unit)
Cs3PrCl6  11.792  409.9                         2.70               -24.06
Cs3EuCl6  11.682  398.5                         2.65               -23.25
Cs3DyCl6  11.601  390.3                         2.61               -24.41
Cs3HoCl6  11.578  388.0                         2.60               -24.45
Cs3ErCl6  11.558  386.0                         2.59               -24.51
Cs3TmCl6  11.533  383.5                         2.58               -24.46


## Crystal structures of Cs3LiCl4 (±7 meV/atom)

A) Amm2, 265.8 Å³ per formula unit, relative energy 0 meV/atom
   Cs: 7 Cl at 3.42–3.57 Å
   Cs: 7 Cl at 3.38–3.60 Å
   Li: 4 Cl at 2.35–2.52 Å
   Cl: 7 Cs at 3.38–3.60 Å
   Cl: 1 Li at 2.35 Å, 5 Cs at 3.45–3.57 Å
   Cl: 2 Li at 2.52 Å, 4 Cs at 3.42 Å
B) Amm2, 262.9 Å³ per formula unit, relative energy 9 meV/atom
   Cs: 8 Cl at 3.33–3.73 Å
   Cs: 8 Cl at 3.34–3.71 Å
   Li: 3 Cl at 2.32–2.35 Å
   Cl: 1 Li at 2.32 Å, 6 Cs at 3.57–3.73 Å
   Cl: 6 Cs at 3.33 Å
   Cl: 1 Li at 2.35 Å, 6 Cs at 3.48 Å


## Mixtures of solids and their lowest-energy products at 0 K

CsCl + AlCl3 = CsAlCl4   -20 ± 1 kcal/mol
SrSe + Li2Se: no products of lower energy found
OsCl4 + CrCl3: no products of lower energy found


## Cs3T2Cl9 in P6_3/mmc (No. 194): T = Ti, V, Cr and Fe (±0.03 eV/atom)

- Cs3Ti2Cl9: a 7.213 Å, c 17.638 Å, volume per formula unit 397.2 Å³, T–Cl distance 2.35 Å, formation energy from the elements -2.166 eV/atom
- Cs3V2Cl9: a 7.146 Å, c 17.767 Å, volume per formula unit 392.8 Å³, T–Cl distance 2.30 Å, formation energy from the elements -1.965 eV/atom
- Cs3Cr2Cl9: a 7.121 Å, c 17.698 Å, volume per formula unit 388.6 Å³, T–Cl distance 2.28 Å, formation energy from the elements -1.904 eV/atom
- Cs3Fe2Cl9: a 7.152 Å, c 17.600 Å, volume per formula unit 389.8 Å³, T–Cl distance 2.27 Å, formation energy from the elements -1.710 eV/atom